Crystal structures (calculated, from a machine-learned potential, ±0.07 eV/atom)

### ScPaTc2
Space group Fm-3m (No. 225), 16 atoms in the conventional cell
Cell: a = 6.636 Å
Sc ×4; neighbours 8 Tc at 2.87 Å, 6 Pa at 3.32 Å
Pa ×4; neighbours 8 Tc at 2.87 Å, 6 Sc at 3.32 Å, 12 Pa at 4.69 Å
Tc ×8; neighbours 4 Sc at 2.87 Å, 4 Pa at 2.87 Å, 6 Tc at 3.32 Å
Volume 73.1 Å³ per formula unit, formation energy -0.341 eV/atom

---

### Ag2IO5
Space group P2_1/c (No. 14), 32 atoms in the conventional cell
Cell: a = 6.096 Å, b = 7.962 Å, c = 10.229 Å, β = 120.88 °
Ag ×4; neighbours 6 O at 2.11–2.74 Å
Ag ×4; neighbours 5 O at 2.28–2.58 Å
I ×4; neighbours 6 O at 1.79–2.13 Å, 1 I at 3.25 Å
O ×4; neighbours 1 I at 1.79 Å, 2 Ag at 2.57 Å
O ×4; neighbours 1 I at 1.83 Å, 2 Ag at 2.16–2.28 Å
O ×4; neighbours 1 I at 1.85 Å, 3 Ag at 2.15–2.51 Å
O ×4; neighbours 1 I at 1.88 Å, 3 Ag at 2.11–2.74 Å
O ×4; neighbours 2 I at 2.04–2.13 Å, 1 Ag at 2.24 Å
Volume 106.5 Å³ per formula unit, formation energy -0.127 eV/atom

---

### Mg2Cd
Space group P6_3/mmc (No. 194), 6 atoms in the conventional cell
Cell: a = 3.195 Å, c = 14.790 Å
Mg ×4; neighbours 3 Cd at 3.04 Å, 9 Mg at 3.16–3.19 Å
Cd ×2; neighbours 6 Mg at 3.04 Å, 6 Cd at 3.19 Å
Volume 65.4 Å³ per formula unit, formation energy -0.028 eV/atom